# Relaxed crystal structures (calculated, ±0.05 eV/atom)

Ba3Pt2O7
Space group Cc (No. 9), 96 atoms in the conventional cell
Cell: a = 10.102 Å, b = 17.428 Å, c = 8.642 Å, β = 90.30 °
Ba ×4 at 0.3270 0.3309 0.9923; neighbours 9 O at 2.58–3.20 Å
Ba ×4 at 0.8387 0.8312 0.4987; neighbours 10 O at 2.67–3.13 Å
Ba ×4 at 0.1635 0.8317 0.7499; neighbours 9 O at 2.54–3.42 Å
Ba ×4 at 0.6778 0.6518 0.7614; neighbours 9 O at 2.66–2.88 Å
Ba ×4 at 0.8312 0.5037 0.9963; neighbours 9 O at 2.66–3.08 Å
Ba ×4 at 0.1926 0.5124 0.7656; neighbours 10 O at 2.56–3.45 Å
Pt ×4 at 0.9924 0.6626 0.5884; neighbours 6 O at 1.98–2.14 Å
Pt ×4 at 0.9958 0.9893 0.6376; neighbours 5 O at 1.91–2.00 Å
Pt ×4 at 0.0577 0.6664 0.2485; neighbours 4 O at 1.97–2.05 Å
Pt ×4 at 0.9970 0.6672 0.9107; neighbours 6 O at 1.97–2.14 Å
O ×4 at 0.9252 0.9040 0.7594; neighbours 1 Pt at 1.96 Å, 4 Ba at 2.58–3.02 Å
O ×4 at 0.9213 0.7375 0.7473; neighbours 2 Pt at 2.02 Å, 4 Ba at 2.82–2.95 Å
O ×4 at 0.8198 0.6552 0.4804; neighbours 1 Pt at 1.98 Å, 4 Ba at 2.54–3.08 Å
O ×4 at 0.8286 0.6681 0.0247; neighbours 1 Pt at 1.97 Å, 4 Ba at 2.57–2.88 Å
O ×4 at 0.0673 0.0922 0.0146; neighbours 1 Pt at 1.92 Å, 4 Ba at 2.61–3.08 Å
O ×4 at 0.0631 0.7430 0.0685; neighbours 2 Pt at 2.01–2.05 Å, 4 Ba at 2.73–3.32 Å
O ×4 at 0.0545 0.7371 0.4266; neighbours 2 Pt at 1.97–2.01 Å, 4 Ba at 2.71–3.42 Å
O ×4 at 0.6729 0.4955 0.7412; neighbours 1 Pt at 2.00 Å, 4 Ba at 2.66–2.86 Å
O ×4 at 0.1554 0.6700 0.7470; neighbours 2 Pt at 2.14 Å, 4 Ba at 2.78–2.85 Å
O ×4 at 0.9353 0.5874 0.7529; neighbours 2 Pt at 2.02–2.04 Å, 4 Ba at 2.77–2.92 Å
O ×4 at 0.0676 0.5910 0.4290; neighbours 2 Pt at 2.01–2.04 Å, 4 Ba at 2.62–3.45 Å
O ×4 at 0.0676 0.5951 0.0723; neighbours 2 Pt at 1.97–2.01 Å, 4 Ba at 2.81–3.28 Å
O ×4 at 0.9427 0.0893 0.7047; neighbours 1 Pt at 1.91 Å, 4 Ba at 2.58–3.08 Å
O ×4 at 0.3270 0.4862 0.5213; neighbours 1 Pt at 1.98 Å, 4 Ba at 2.56–3.20 Å
Volume 190.2 Å³ per formula unit, formation energy -1.843 eV/atom

Na7Mg2Al2P5SO24
Space group P1 (No. 1), 123 atoms in the conventional cell
Cell: a = 8.671 Å, b = 8.682 Å, c = 21.073 Å, α = 90.00 °, β = 90.19 °, γ = 119.90 °
Na: neighbours 6 to 8 O at 2.29–3.05 Å
Mg: neighbours 6 O at 1.97–2.21 Å
Al: neighbours 6 O at 1.77–2.18 Å
P: neighbours 4 O at 1.51–1.57 Å
S: neighbours 4 O at 1.45–1.49 Å
O: neighbours 0 to 1 S at 1.45–1.49 Å, 0 to 1 Al at 1.77–2.18 Å, 1 to 3 Na at 2.29–3.05 Å, 0 to 1 P at 1.51–1.57 Å, 0 to 1 Mg at 1.97–2.21 Å
Volume 458.4 Å³ per formula unit, formation energy -2.693 eV/atom

InO
Space group R-3m (No. 166), 12 atoms in the conventional cell
Cell: a = 3.668 Å, c = 16.577 Å
In ×6 at 0.3333 0.6667 0.2504; neighbours 4 O at 2.18–2.22 Å, 1 In at 2.77 Å
O ×6 at 0.3333 0.6667 0.3845; neighbours 4 In at 2.18–2.22 Å
Volume 32.2 Å³ per formula unit, formation energy -1.485 eV/atom

Nb2N3
Space group Pnma (No. 62), 20 atoms in the conventional cell
Cell: a = 8.202 Å, b = 2.980 Å, c = 8.063 Å
Nb ×4 at 0.9791 0.7500 0.1866; neighbours 7 N at 2.07–2.19 Å
Nb ×4 at 0.3053 0.7500 0.9964; neighbours 8 N at 2.17–2.52 Å
N ×4 at 0.0459 0.7500 0.6256; neighbours 5 Nb at 2.13–2.20 Å
N ×4 at 0.8791 0.7500 0.9505; neighbours 5 Nb at 2.07–2.19 Å
N ×4 at 0.2225 0.7500 0.2978; neighbours 5 Nb at 2.11–2.52 Å
Volume 49.3 Å³ per formula unit, formation energy -0.986 eV/atom

Mg3Si4
Space group P1 (No. 1), 14 atoms in the conventional cell
Cell: a = 4.425 Å, b = 7.912 Å, c = 7.937 Å, α = 99.51 °, β = 104.50 °, γ = 94.28 °
Mg ×1 at 0.6658 0.8017 0.3920; neighbours 4 Si at 2.72–2.89 Å, 4 Mg at 3.14–3.32 Å
Mg ×1 at 0.3457 0.8778 0.7036; neighbours 5 Si at 2.64–2.89 Å, 5 Mg at 3.14–3.47 Å
Mg ×1 at 0.4553 0.6181 0.9683; neighbours 7 Si at 2.81–3.09 Å, 5 Mg at 3.12–3.30 Å
Mg ×1 at 0.0762 0.2992 0.0372; neighbours 8 Si at 2.66–3.04 Å, 3 Mg at 3.09–3.47 Å
Mg ×1 at 0.3269 0.4767 0.4860; neighbours 9 Si at 2.71–3.12 Å, 3 Mg at 3.17–3.47 Å
Mg ×1 at 0.0282 0.9133 0.0645; neighbours 5 Si at 2.72–3.07 Å, 4 Mg at 3.09–3.47 Å
Si ×1 at 0.9327 0.3984 0.7258; neighbours 4 Si at 2.37–2.61 Å, 4 Mg at 2.66–3.05 Å
Si ×1 at 0.4475 0.2499 0.7618; neighbours 4 Si at 2.47–2.61 Å, 5 Mg at 2.89–3.09 Å
Si ×1 at 0.0387 0.6291 0.2169; neighbours 1 Si at 2.43 Å, 7 Mg at 2.71–3.01 Å
Si ×1 at 0.6770 0.3907 0.2353; neighbours 3 Si at 2.36–2.49 Å, 5 Mg at 2.70–3.03 Å
Si ×1 at 0.8419 0.6933 0.7288; neighbours 1 Si at 2.39 Å, 7 Mg at 2.64–3.06 Å
Si ×1 at 0.8186 0.2118 0.4459; neighbours 4 Si at 2.36–2.48 Å, 1 Mg at 2.88 Å
Si ×1 at 0.3022 0.0772 0.4582; neighbours 3 Si at 2.45–2.48 Å, 4 Mg at 2.68–3.12 Å
Si ×1 at 0.5432 0.1094 0.0223; neighbours 2 Si at 2.47–2.49 Å, 5 Mg at 2.66–2.78 Å
Volume 131.7 Å³ per formula unit, formation energy 0.114 eV/atom

MnPt2Ga
Space group Fm-3m (No. 225), 16 atoms in the conventional cell
Cell: a = 6.158 Å
Mn ×4 at 0.0000 0.0000 0.0000; neighbours 8 Pt at 2.67 Å, 6 Ga at 3.08 Å
Ga ×4 at 0.0000 0.5000 0.0000; neighbours 8 Pt at 2.67 Å, 6 Mn at 3.08 Å
Pt ×8 at 0.7500 0.7500 0.7500; neighbours 4 Ga at 2.67 Å, 4 Mn at 2.67 Å, 6 Pt at 3.08 Å
Volume 58.4 Å³ per formula unit, formation energy -0.601 eV/atom
Same arrangement of atoms: ScAu2Al, MnRu2Si, LiMnPd2, Zr2RePd

* * *

# Crystal structures of BaPtO3 (±3 kJ/mol)

a) Pm-3m, 65.9 Å³ per formula unit, energy above the lowest 78.8 kJ/mol; a = 4.040 Å
   Ba: 12 O at 2.86 Å
   Pt: 6 O at 2.02 Å
   O: 2 Pt at 2.02 Å, 4 Ba at 2.86 Å
b) P-1, 69.5 Å³ per formula unit, energy above the lowest 0.0 kJ/mol; a = 5.700 Å, b = 5.725 Å, c = 34.304 Å, α = 90.5 °, β = 90.5 °, γ = 119.6 °
   Ba: 12 O at 2.52–3.62 Å
   Pt: 6 O at 2.00–2.06 Å
   O: 2 Pt at 2.00–2.06 Å, 4 Ba at 2.52–3.62 Å

* * *

# Relaxed crystal structure (±0.05 eV per atom)

BaPt5Si12
Space group C2/m (No. 12), 72 atoms in the conventional cell
Cell: a = 6.132 Å, b = 32.159 Å, c = 6.105 Å, β = 90.19 °
Ba ×4 at 0.5000 0.3758 0.5000; neighbours 14 Si at 3.30–3.47 Å, 9 Pt at 3.43–4.01 Å
Si ×8 at 0.2480 0.4597 0.2487; neighbours 4 Pt at 2.45–2.53 Å, 1 Si at 2.59 Å, 1 Ba at 3.46 Å
Si ×8 at 0.2800 0.3622 0.9984; neighbours 2 Si at 2.41–2.44 Å, 2 Pt at 2.42–2.49 Å, 2 Ba at 3.36 Å
Si ×8 at 0.4987 0.1383 0.2802; neighbours 2 Si at 2.41–2.44 Å, 2 Pt at 2.42–2.51 Å, 2 Ba at 3.37 Å
Si ×8 at 0.1367 0.2202 0.3660; neighbours 2 Si at 2.35–2.49 Å, 3 Pt at 2.42–2.70 Å, 1 Ba at 3.30 Å
Si ×8 at 0.1384 0.2836 0.1312; neighbours 2 Si at 2.33–2.49 Å, 3 Pt at 2.40–2.84 Å
Si ×8 at 0.2519 0.0403 0.2486; neighbours 4 Pt at 2.44–2.54 Å, 1 Si at 2.59 Å, 1 Ba at 3.47 Å
Pt ×4 at 0.5000 0.0758 0.5000; neighbours 6 Si at 2.42–2.45 Å, 2 Ba at 3.44 Å
Pt ×2 at 0.5000 0.5000 0.5000; neighbours 8 Si at 2.53 Å, 2 Ba at 3.99 Å
Pt ×4 at 0.5000 0.4245 0.0000; neighbours 6 Si at 2.42–2.45 Å, 2 Ba at 3.43 Å
Pt ×4 at 0.5000 0.2043 0.5000; neighbours 8 Si at 2.42–2.70 Å, 2 Ba at 4.01 Å
Pt ×4 at 0.5000 0.2970 0.0000; neighbours 8 Si at 2.40–2.84 Å, 2 Ba at 3.97 Å
Pt ×2 at 0.0000 0.5000 0.0000; neighbours 8 Si at 2.51 Å
Volume 301.0 Å³ per formula unit, formation energy -8.13 eV per formula unit

* * *

# Relaxed crystal structures (±1.2 kcal/mol per atom)

BiPtO3
Space group R3m (No. 160), 15 atoms in the conventional cell
Cell: a = 5.812 Å, c = 7.259 Å
Bi ×3 at 0.6667 0.3333 0.4223; neighbours 3 O at 2.19 Å
Pt ×3 at 0.6667 0.3333 0.8332; neighbours 6 O at 2.07–2.10 Å
O ×9 at 0.0281 0.5140 0.9701; neighbours 2 Pt at 2.07–2.10 Å, 1 Bi at 2.19 Å
Volume 70.7 Å³ per formula unit, formation energy -65 kcal/mol

Rb2LiGaF6
Space group R-3m (No. 166), 60 atoms in the conventional cell
Cell: a = 5.799 Å, c = 28.206 Å
Rb ×6 at 0.6667 0.3333 0.6162; neighbours 12 F at 2.83–3.07 Å
Rb ×6 at 0.6667 0.3333 0.4609; neighbours 12 F at 2.91–2.97 Å
Li ×6 at 0.0000 0.0000 0.5966; neighbours 6 F at 2.00–2.17 Å
Ga ×3 at 0.0000 0.0000 0.5000; neighbours 6 F at 1.88 Å
Ga ×3 at 0.3333 0.6667 0.6667; neighbours 6 F at 1.90 Å
F ×18 at 0.1775 0.3550 0.6286; neighbours 1 Ga at 1.90 Å, 1 Li at 2.00 Å, 4 Rb at 2.92–3.07 Å
F ×18 at 0.2966 0.1483 0.5406; neighbours 1 Ga at 1.88 Å, 1 Li at 2.17 Å, 4 Rb at 2.83–2.92 Å
Volume 136.9 Å³ per formula unit, formation energy -721 kcal/mol

Li2Mn2Si6O15
Space group P2_1/c (No. 14), 100 atoms in the conventional cell
Cell: a = 11.139 Å, b = 10.233 Å, c = 14.570 Å, β = 128.91 °
Li ×4 at 0.4813 0.1911 0.9333; neighbours 4 O at 1.90–2.30 Å
Li ×4 at 0.1446 0.2414 0.6623; neighbours 3 O at 1.96–1.99 Å
Mn ×4 at 0.0178 0.9957 0.2514; neighbours 5 O at 2.03–2.69 Å
Mn ×4 at 0.8070 0.7507 0.1357; neighbours 6 O at 2.04–2.44 Å
Si ×4 at 0.1419 0.8128 0.1706; neighbours 4 O at 1.59–1.63 Å
Si ×4 at 0.8336 0.1892 0.0347; neighbours 4 O at 1.60–1.62 Å
Si ×4 at 0.6312 0.5532 0.2199; neighbours 4 O at 1.59–1.63 Å
Si ×4 at 0.3989 0.0461 0.0820; neighbours 4 O at 1.57–1.64 Å
Si ×4 at 0.7512 0.4770 0.7727; neighbours 4 O at 1.60–1.63 Å
Si ×4 at 0.2778 0.5231 0.0296; neighbours 4 O at 1.58–1.63 Å
O ×4 at 0.2219 0.6758 0.2393; neighbours 2 Si at 1.62 Å
O ×4 at 0.7461 0.3256 0.0133; neighbours 2 Si at 1.62 Å
O ×4 at 0.9846 0.8399 0.1484; neighbours 1 Si at 1.59 Å, 2 Mn at 2.06–2.08 Å
O ×4 at 0.9892 0.1682 0.1661; neighbours 1 Si at 1.60 Å, 1 Li at 1.99 Å, 2 Mn at 2.07–2.44 Å
O ×4 at 0.1421 0.4244 0.2327; neighbours 1 Si at 1.60 Å, 1 Li at 1.99 Å, 2 Mn at 2.07–2.41 Å
O ×4 at 0.8158 0.5669 0.0841; neighbours 1 Si at 1.58 Å, 2 Mn at 2.03–2.05 Å
O ×4 at 0.6723 0.6864 0.1886; neighbours 1 Si at 1.59 Å, 2 Li at 1.96 Å, 1 Mn at 2.18 Å
O ×4 at 0.3877 0.1596 0.0044; neighbours 1 Si at 1.57 Å, 1 Li at 1.90 Å, 1 Mn at 2.04 Å
O ×4 at 0.2977 0.9178 0.0028; neighbours 2 Si at 1.62–1.64 Å, 1 Li at 2.30 Å
O ×4 at 0.7476 0.4347 0.2484; neighbours 2 Si at 1.62 Å, 1 Mn at 2.69 Å
O ×4 at 0.5724 0.9832 0.1668; neighbours 2 Si at 1.63 Å, 1 Li at 2.14 Å
O ×4 at 0.4609 0.4973 0.1171; neighbours 2 Si at 1.61 Å
O ×4 at 0.8842 0.1882 0.9518; neighbours 2 Si at 1.62 Å
O ×4 at 0.2141 0.9992 0.6025; neighbours 2 Si at 1.62 Å
O ×4 at 0.6513 0.5842 0.3388; neighbours 2 Si at 1.61–1.63 Å
Volume 323.1 Å³ per formula unit, formation energy -1679 kcal/mol

PrAl2Ga2
Space group I4/mmm (No. 139), 10 atoms in the conventional cell
Cell: a = 4.192 Å, c = 11.085 Å
Pr ×2 at 0.0000 0.0000 0.0000; neighbours 8 Ga at 3.21 Å, 8 Al at 3.47 Å, 4 Pr at 4.19 Å
Al ×4 at 0.5000 0.0000 0.7500; neighbours 4 Ga at 2.60 Å, 4 Al at 2.96 Å, 4 Pr at 3.47 Å
Ga ×4 at 0.0000 0.0000 0.6115; neighbours 1 Ga at 2.47 Å, 4 Al at 2.60 Å, 4 Pr at 3.21 Å
Volume 97.4 Å³ per formula unit, formation energy -60 kcal/mol

Bi3BrO4
Space group P4/mmm (No. 123), 8 atoms in the conventional cell
Cell: a = 3.909 Å, c = 9.187 Å
Bi ×2 at 0.0000 0.0000 0.7217; neighbours 4 O at 2.23 Å, 4 Br at 3.43 Å
Bi ×1 at 0.5000 0.5000 0.0000; neighbours 8 O at 2.45 Å
Br ×1 at 0.5000 0.5000 0.5000; neighbours 8 Bi at 3.43 Å
O ×4 at 0.0000 0.5000 0.8390; neighbours 4 Bi at 2.23–2.45 Å
Volume 140.4 Å³ per formula unit, formation energy -218 kcal/mol

Li8BiO6
Space group R-3 (No. 148), 45 atoms in the conventional cell
Cell: a = 5.553 Å, c = 15.828 Å
Li ×18 at 0.6497 0.6289 0.1221; neighbours 4 O at 1.88–2.00 Å
Li ×6 at 0.3333 0.6667 0.0190; neighbours 3 O at 2.10 Å
Bi ×3 at 0.0000 0.0000 0.0000; neighbours 6 O at 2.23 Å
O ×18 at 0.6509 0.6453 0.2482; neighbours 5 Li at 1.88–2.10 Å, 1 Bi at 2.23 Å
Volume 140.9 Å³ per formula unit, formation energy -639 kcal/mol

K6CdTe4
Space group P6_3mc (No. 186), 22 atoms in the conventional cell
Cell: a = 10.969 Å, c = 8.219 Å
K ×6 at 0.9539 0.4769 0.4771; neighbours 6 Te at 3.53–4.06 Å, 2 Cd at 3.74–4.14 Å, 8 K at 3.86–4.73 Å
K ×6 at 0.8505 0.1495 0.7925; neighbours 4 Te at 3.38–3.51 Å, 10 K at 3.86–5.00 Å, 1 Cd at 4.30 Å
Cd ×2 at 0.6667 0.3333 0.0982; neighbours 4 Te at 2.84 Å, 9 K at 3.74–4.30 Å
Te ×6 at 0.8094 0.1906 0.2028; neighbours 1 Cd at 2.84 Å, 7 K at 3.38–3.74 Å
Te ×2 at 0.6667 0.3333 0.7505; neighbours 1 Cd at 2.86 Å, 9 K at 3.51–4.06 Å
Volume 428.2 Å³ per formula unit, formation energy -286 kcal/mol

CH4ClN5
Space group Cc (No. 9), 44 atoms in the conventional cell
Cell: a = 5.017 Å, b = 10.707 Å, c = 9.496 Å, β = 94.85 °
H ×4 at 0.6820 0.3616 0.0530; neighbours 1 N at 1.02 Å
H ×4 at 0.7966 0.2798 0.9099; neighbours 1 N at 1.02 Å
H ×4 at 0.1570 0.3494 0.8041; neighbours 1 N at 1.02 Å
H ×4 at 0.7541 0.0082 0.8226; neighbours 1 N at 1.02 Å
C ×4 at 0.9591 0.4491 0.9407; neighbours 3 N at 1.31–1.39 Å
N ×4 at 0.4650 0.0637 0.0086; neighbours 1 N at 1.25 Å, 1 C at 1.39 Å
N ×4 at 0.2560 0.0900 0.0662; neighbours 2 N at 1.12–1.25 Å
N ×4 at 0.0843 0.1275 0.1215; neighbours 1 N at 1.12 Å
N ×4 at 0.7847 0.3611 0.9644; neighbours 2 H at 1.02 Å, 1 C at 1.32 Å
N ×4 at 0.1412 0.4343 0.8508; neighbours 2 H at 1.02 Å, 1 C at 1.31 Å
Cl ×4 at 0.9968 0.1561 0.7487
Volume 127.1 Å³ per formula unit, formation energy -4 kcal/mol